# Crystal structures (computed, machine-learned potential, ±5 kJ/mol per atom)

ReAl
Space group Pm-3m (No. 221), 2 atoms in the conventional cell
Cell: a = 3.041 Å
Al ×1; neighbours 8 Re at 2.63 Å
Re ×1; neighbours 8 Al at 2.63 Å, 6 Re at 3.04 Å
Volume 28.1 Å³ per formula unit, formation energy 9 kJ/mol

Tm4Zn5Ge6
Space group Cmc2_1 (No. 36), 60 atoms in the conventional cell
Cell: a = 4.168 Å, b = 18.344 Å, c = 15.047 Å
Tm ×4; neighbours 8 Ge at 2.98–3.60 Å, 5 Zn at 2.99–3.07 Å, 6 Tm at 3.68–4.17 Å
Tm ×4; neighbours 6 Ge at 2.87–2.97 Å, 7 Zn at 3.28–3.45 Å, 6 Tm at 3.71–4.17 Å
Tm ×4; neighbours 6 Ge at 2.84–2.91 Å, 5 Zn at 3.25–3.43 Å, 6 Tm at 3.63–4.17 Å
Tm ×4; neighbours 8 Ge at 2.96–3.79 Å, 5 Zn at 3.12–3.78 Å, 6 Tm at 3.63–4.17 Å
Zn ×4; neighbours 4 Ge at 2.47–2.56 Å, 1 Zn at 2.64 Å, 6 Tm at 2.99–3.78 Å
Zn ×4; neighbours 4 Ge at 2.51–2.60 Å, 5 Zn at 2.73–3.02 Å, 2 Tm at 3.00–3.12 Å
Zn ×4; neighbours 4 Ge at 2.48–2.69 Å, 2 Zn at 3.02 Å, 5 Tm at 3.21–3.42 Å
Zn ×4; neighbours 4 Ge at 2.52–2.63 Å, 2 Zn at 2.64–2.73 Å, 4 Tm at 3.43–3.45 Å
Zn ×4; neighbours 4 Ge at 2.48–2.70 Å, 2 Zn at 3.02 Å, 5 Tm at 3.07–3.36 Å
Ge ×4; neighbours 4 Zn at 2.48–2.53 Å, 4 Tm at 2.86–3.60 Å
Ge ×4; neighbours 1 Ge at 2.50 Å, 1 Zn at 2.57 Å, 6 Tm at 2.91–3.07 Å
Ge ×4; neighbours 4 Zn at 2.48–2.53 Å, 4 Tm at 2.85–3.79 Å
Ge ×4; neighbours 1 Ge at 2.50 Å, 2 Zn at 2.53–2.56 Å, 6 Tm at 2.97–3.13 Å
Ge ×4; neighbours 5 Zn at 2.55–2.70 Å, 4 Tm at 2.98 Å
Ge ×4; neighbours 4 Zn at 2.47–2.63 Å, 4 Tm at 2.84–3.45 Å
Volume 287.6 Å³ per formula unit, formation energy -871 kJ/mol

LiMnP4O12
Space group C2/m (No. 12), 72 atoms in the conventional cell
Cell: a = 16.669 Å, b = 12.186 Å, c = 5.190 Å, β = 102.16 °
Li ×4; neighbours 2 O at 1.83 Å
Mn ×4; neighbours 6 O at 1.90–2.17 Å
P ×8; neighbours 4 O at 1.49–1.58 Å
P ×8; neighbours 4 O at 1.46–1.59 Å
O ×8; neighbours 1 P at 1.50 Å, 1 Mn at 1.92 Å
O ×8; neighbours 1 P at 1.50 Å, 1 Mn at 1.90 Å
O ×4; neighbours 2 P at 1.59 Å
O ×8; neighbours 1 P at 1.49 Å, 1 Mn at 2.17 Å
O ×4; neighbours 2 P at 1.58 Å
O ×8; neighbours 1 P at 1.46 Å, 1 Li at 1.83 Å
O ×8; neighbours 2 P at 1.57–1.59 Å
Volume 257.7 Å³ per formula unit, formation energy -4153 kJ/mol

LiNbB2O6
Space group P2_1/c (No. 14), 40 atoms in the conventional cell
Cell: a = 4.905 Å, b = 9.165 Å, c = 11.188 Å, β = 104.63 °
Li ×4; neighbours 5 O at 1.99–2.23 Å
Nb ×4; neighbours 6 O at 1.89–2.12 Å
B ×4; neighbours 3 O at 1.34–1.40 Å
B ×4; neighbours 3 O at 1.36 Å
O ×4; neighbours 1 B at 1.37 Å, 1 Nb at 1.89 Å
O ×4; neighbours 1 B at 1.34 Å, 1 Li at 2.00 Å, 1 Nb at 2.03 Å
O ×4; neighbours 1 B at 1.37 Å, 2 Li at 1.99–2.12 Å, 1 Nb at 2.12 Å
O ×4; neighbours 1 B at 1.36 Å, 1 Nb at 2.00 Å, 1 Li at 2.08 Å
O ×4; neighbours 1 B at 1.37 Å, 1 Nb at 1.94 Å, 1 Li at 2.23 Å
O ×4; neighbours 1 B at 1.40 Å, 1 Nb at 1.95 Å
Volume 121.7 Å³ per formula unit, formation energy -2538 kJ/mol

Li5Bi2P5O18
Space group P-1 (No. 2), 60 atoms in the conventional cell
Cell: a = 6.638 Å, b = 9.389 Å, c = 10.990 Å, α = 97.70 °, β = 90.80 °, γ = 91.55 °
Li ×2; neighbours 5 O at 1.99–2.43 Å
Li ×2; neighbours 4 O at 1.90–2.05 Å
Li ×2; neighbours 5 O at 2.06–2.23 Å
Li ×2; neighbours 4 O at 1.94–2.15 Å
Li ×2; neighbours 4 O at 1.96–2.03 Å
Bi ×2; neighbours 6 O at 2.17–2.67 Å
Bi ×2; neighbours 6 O at 2.27–2.45 Å
P ×2; neighbours 4 O at 1.53–1.56 Å
P ×2; neighbours 4 O at 1.49–1.64 Å
P ×2; neighbours 4 O at 1.52–1.60 Å
P ×2; neighbours 4 O at 1.51–1.59 Å
P ×2; neighbours 4 O at 1.50–1.60 Å
O ×2; neighbours 1 P at 1.50 Å, 2 Li at 1.91–1.94 Å
O ×2; neighbours 2 P at 1.59 Å
O ×2; neighbours 1 P at 1.53 Å, 1 Bi at 2.24 Å, 1 Li at 2.43 Å
O ×2; neighbours 1 P at 1.51 Å, 3 Li at 1.97–2.23 Å
O ×2; neighbours 1 P at 1.51 Å, 2 Li at 2.05–2.10 Å, 1 Bi at 2.67 Å
O ×2; neighbours 1 P at 1.54 Å, 1 Li at 2.12 Å, 1 Bi at 2.29 Å
O ×2; neighbours 1 P at 1.52 Å, 3 Li at 1.98–2.10 Å
O ×2; neighbours 1 P at 1.52 Å, 2 Li at 2.08–2.28 Å, 1 Bi at 2.49 Å
O ×2; neighbours 1 P at 1.49 Å, 2 Li at 2.03–2.06 Å
O ×2; neighbours 1 P at 1.52 Å, 1 Bi at 2.27 Å
O ×2; neighbours 1 P at 1.53 Å, 1 Bi at 2.17 Å
O ×2; neighbours 1 P at 1.54 Å, 1 Li at 1.90 Å, 1 Bi at 2.44 Å
O ×2; neighbours 1 P at 1.52 Å, 1 Li at 1.96 Å, 1 Bi at 2.27 Å
O ×2; neighbours 1 P at 1.56 Å, 1 Li at 2.15 Å, 1 Bi at 2.28 Å
O ×2; neighbours 1 P at 1.54 Å, 1 Li at 2.21 Å, 1 Bi at 2.35 Å
O ×2; neighbours 2 P at 1.60–1.64 Å
O ×2; neighbours 1 P at 1.53 Å, 1 Li at 1.96 Å, 1 Bi at 2.39 Å
O ×2; neighbours 1 P at 1.52 Å, 1 Li at 2.01 Å, 1 Bi at 2.45 Å
Volume 339.2 Å³ per formula unit, formation energy -6947 kJ/mol

SnC4N3O7
Space group P-1 (No. 2), 60 atoms in the conventional cell
Cell: a = 8.677 Å, b = 10.455 Å, c = 10.776 Å, α = 86.50 °, β = 84.68 °, γ = 82.46 °
Sn ×2; neighbours 4 O at 2.05–2.90 Å, 1 N at 2.87 Å
Sn ×2; neighbours 4 O at 2.04–2.93 Å
C ×2; neighbours 2 O at 1.16 Å
C ×2; neighbours 2 O at 1.25 Å, 1 C at 1.54 Å
C ×2; neighbours 2 O at 1.16 Å
C ×2; neighbours 2 O at 1.16 Å
C ×2; neighbours 2 O at 1.25 Å, 1 C at 1.54 Å
C ×2; neighbours 2 O at 1.16 Å
C ×2; neighbours 3 N at 1.20–1.46 Å
C ×2; neighbours 2 N at 1.16–1.38 Å
N ×2; neighbours 1 N at 1.24 Å, 1 C at 1.46 Å
N ×2; neighbours 1 N at 1.24 Å, 1 C at 1.45 Å
N ×2; neighbours 1 C at 1.20 Å, 1 Sn at 2.87 Å
N ×2; neighbours 1 C at 1.16 Å
N ×2; neighbours 1 N at 1.18 Å, 1 C at 1.38 Å
N ×2; neighbours 1 N at 1.18 Å
O ×2; neighbours 1 C at 1.16 Å
O ×2; neighbours 1 C at 1.25 Å, 1 Sn at 2.24 Å
O ×2; neighbours 1 C at 1.16 Å
O ×2; neighbours 1 C at 1.26 Å, 1 Sn at 2.19 Å
O ×2; neighbours 1 C at 1.16 Å
O ×2; neighbours 1 C at 1.26 Å, 1 Sn at 2.18 Å
O ×2; neighbours 1 C at 1.16 Å
O ×2; neighbours 1 C at 1.25 Å, 1 Sn at 2.17 Å
O ×2; neighbours 1 C at 1.16 Å
O ×2; neighbours 1 C at 1.16 Å
O ×2; neighbours 1 C at 1.16 Å
O ×2; neighbours 1 C at 1.16 Å
O ×2; neighbours 1 O at 1.47 Å, 2 Sn at 2.05–2.93 Å
O ×2; neighbours 1 O at 1.47 Å, 2 Sn at 2.04–2.90 Å
Volume 240.9 Å³ per formula unit, formation energy -802 kJ/mol

TaRuP
Space group Pnma (No. 62), 12 atoms in the conventional cell
Cell: a = 6.294 Å, b = 3.692 Å, c = 7.152 Å
Ta ×4; neighbours 5 P at 2.61–2.69 Å, 6 Ru at 2.85–2.92 Å, 6 Ta at 3.08–3.69 Å
P ×4; neighbours 4 Ru at 2.35–2.42 Å, 5 Ta at 2.61–2.69 Å
Ru ×4; neighbours 4 P at 2.35–2.42 Å, 2 Ru at 2.75 Å, 6 Ta at 2.85–2.92 Å
Volume 41.5 Å³ per formula unit, formation energy -244 kJ/mol

GdOF
Space group P4/nmm (No. 129), 6 atoms in the conventional cell
Cell: a = 3.875 Å, c = 5.517 Å
Gd ×2; neighbours 4 O at 2.27 Å, 4 F at 2.50 Å
O ×2; neighbours 4 Gd at 2.27 Å
F ×2; neighbours 4 Gd at 2.50 Å
Volume 41.4 Å³ per formula unit, formation energy -1197 kJ/mol